## Reactions of Ce2O3 with oxides of the 3d metals (computed, ±8 kJ/mol)

element	reaction	energy per formula unit of product (kJ/mol)
Sc	Sc2O3 + Ce2O3 -> 2 CeScO3	-26
Cr	Cr2O3 + Ce2O3 -> 2 CeCrO3	-60
Fe	Fe2O3 + Ce2O3 -> 2 CeFeO3	-51


## Reactions of MoO3 with oxides of the lanthanides (±0.3 eV)

| element | reaction | energy per formula unit of product (eV) | change in volume (%) |
| --- | --- | --- | --- |
| La | La2O3 + 4 MoO3 → La2Mo4O15 | -3.08 | 8.0 |
| Ce | Ce2O3 + 4 MoO3 → Ce2Mo4O15 | -2.57 | 15.9 |
| Pr | Pr2O3 + 4 MoO3 → Pr2Mo4O15 | -2.39 | 11.8 |
| Nd | Nd2O3 + 4 MoO3 → Nd2Mo4O15 | -2.42 | 14.6 |
| Sm | Sm2O3 + 4 MoO3 → Sm2Mo4O15 | -2.26 | 13.9 |
| Gd | Gd2O3 + 4 MoO3 → Gd2Mo4O15 | -2.10 | 13.1 |
| Tb | Tb2O3 + 4 MoO3 → Tb2Mo4O15 | -1.82 | 20.6 |
| Dy | Dy2O3 + 4 MoO3 → Dy2Mo4O15 | -1.91 | 20.2 |
| Ho | Ho2O3 + 4 MoO3 → Ho2Mo4O15 | -1.84 | 19.8 |
| Er | Er2O3 + 4 MoO3 → Er2Mo4O15 | -1.83 | 19.4 |
| Tm | Tm2O3 + 4 MoO3 → Tm2Mo4O15 | -1.70 | 19.0 |
| Yb | Yb2O3 + 4 MoO3 → Yb2Mo4O15 | -1.50 | 18.7 |
| Lu | Lu2O3 + 4 MoO3 → Lu2Mo4O15 | -1.31 | 18.4 |


## Reactions of SiS2 with sulfides of the lanthanides (±14 kcal/mol)

element  reaction                       energy per formula unit of product (kcal/mol)  change in volume (%)
Ce       3 Ce2S3 + 4 SiS2 -> Ce6Si4S17  -29                                            -0.4
Pr       3 Pr2S3 + 4 SiS2 -> Pr6Si4S17  -21                                            -0.8
Nd       3 Nd2S3 + 4 SiS2 -> Nd6Si4S17  -20                                            -1.0
Sm       3 Sm2S3 + 4 SiS2 -> Sm6Si4S17  -15                                            -1.4


## Reactions of SnS2 with sulfides of the lanthanides (±0.18 eV)

- La: reaction La2S3 + SnS2 -> La2SnS5, reaction energy per formula unit formed -0.31 eV
- Ce: reaction Ce2S3 + SnS2 -> Ce2SnS5, reaction energy per formula unit formed -0.30 eV
- Pr: reaction Pr2S3 + SnS2 -> Pr2SnS5, reaction energy per formula unit formed -0.24 eV
- Nd: reaction Nd2S3 + SnS2 -> Nd2SnS5, reaction energy per formula unit formed -0.22 eV
- Sm: reaction Sm2S3 + SnS2 -> Sm2SnS5, reaction energy per formula unit formed -0.16 eV
- Gd: reaction Gd2S3 + SnS2 -> Gd2SnS5, reaction energy per formula unit formed -0.09 eV
- Tb: reaction Tb2S3 + SnS2 -> Tb2SnS5, reaction energy per formula unit formed -0.07 eV
- Dy: reaction Dy2S3 + SnS2 -> Dy2SnS5, reaction energy per formula unit formed -0.07 eV


## Reactions of Ta2O5 with oxides of the lanthanides (±18 kJ/mol)

- La: reaction 3 La2O3 + Ta2O5 ⟶ 2 La3TaO7, energy per formula unit of product -170 kJ/mol, change in volume -0.1 %
- Ce: reaction 3 Ce2O3 + Ta2O5 ⟶ 2 Ce3TaO7, energy per formula unit of product -165 kJ/mol, change in volume 0.2 %
- Pr: reaction 3 Pr2O3 + Ta2O5 ⟶ 2 Pr3TaO7, energy per formula unit of product -158 kJ/mol, change in volume -8.0 %
- Nd: reaction 3 Nd2O3 + Ta2O5 ⟶ 2 Nd3TaO7, energy per formula unit of product -153 kJ/mol, change in volume -6.6 %
- Sm: reaction 3 Sm2O3 + Ta2O5 ⟶ 2 Sm3TaO7, energy per formula unit of product -141 kJ/mol, change in volume -6.3 %
- Eu: reaction 3 Eu2O3 + Ta2O5 ⟶ 2 Eu3TaO7, energy per formula unit of product -128 kJ/mol, change in volume -6.2 %
- Gd: reaction 3 Gd2O3 + Ta2O5 ⟶ 2 Gd3TaO7, energy per formula unit of product -126 kJ/mol, change in volume -5.7 %
- Tb: reaction 3 Tb2O3 + Ta2O5 ⟶ 2 Tb3TaO7, energy per formula unit of product -119 kJ/mol, change in volume -5.5 %
- Dy: reaction 3 Dy2O3 + Ta2O5 ⟶ 2 Dy3TaO7, energy per formula unit of product -112 kJ/mol, change in volume -5.3 %
- Ho: reaction 3 Ho2O3 + Ta2O5 ⟶ 2 Ho3TaO7, energy per formula unit of product -104 kJ/mol, change in volume -5.1 %
- Er: reaction 3 Er2O3 + Ta2O5 ⟶ 2 Er3TaO7, energy per formula unit of product -98 kJ/mol, change in volume -5.2 %
- Tm: reaction 3 Tm2O3 + Ta2O5 ⟶ 2 Tm3TaO7, energy per formula unit of product -87 kJ/mol, change in volume -4.8 %
- Lu: reaction 3 Lu2O3 + Ta2O5 ⟶ 2 Lu3TaO7, energy per formula unit of product -63 kJ/mol, change in volume -4.4 %


## Reactions of Ce2O3 with oxides of group 5 (±0.1 eV)

element  reaction                  energy per formula unit of product (eV)
V        V2O5 + Ce2O3 → 2 CeVO4    -1.66
Nb       Nb2O5 + Ce2O3 → 2 CeNbO4  -1.20
Ta       Ta2O5 + Ce2O3 → 2 CeTaO4  -1.08